## Crystal structures (calculated, ±0.05 eV/atom)

### Mo2TeSeS2
Space group P3m1 (No. 156), 12 atoms in the conventional cell
Cell: a = 3.265 Å, c = 34.316 Å
Te ×1 at 0.3333 0.6667 0.7121; neighbours 3 Mo at 2.67 Å, 6 Te at 3.27 Å
Te ×1 at 0.3333 0.6667 0.6015; neighbours 3 Mo at 2.68 Å, 6 Te at 3.27 Å
Mo ×1 at 0.3333 0.6667 0.1000; neighbours 6 S at 2.43 Å
Mo ×1 at 0.3333 0.6667 0.4640; neighbours 6 S at 2.43 Å
Mo ×1 at 0.6667 0.3333 0.2821; neighbours 6 Se at 2.52 Å
Mo ×1 at 0.6667 0.3333 0.6569; neighbours 6 Te at 2.67 Å, 6 Mo at 3.27 Å
Se ×1 at 0.3333 0.6667 0.3307; neighbours 3 Mo at 2.52 Å
Se ×1 at 0.3333 0.6667 0.2335; neighbours 3 Mo at 2.52 Å
S ×1 at 0.6667 0.3333 0.0555; neighbours 3 Mo at 2.43 Å
S ×1 at 0.6667 0.3333 0.4195; neighbours 3 Mo at 2.43 Å
S ×1 at 0.6667 0.3333 0.1445; neighbours 3 Mo at 2.43 Å
S ×1 at 0.6667 0.3333 0.5085; neighbours 3 Mo at 2.43 Å
Volume 158.4 Å³ per formula unit, formation energy -0.679 eV/atom

---

### CaPr2Mn3O9
Space group P1 (No. 1), 15 atoms in the conventional cell
Cell: a = 5.348 Å, b = 5.827 Å, c = 7.056 Å, α = 69.82 °, β = 84.06 °, γ = 65.92 °
Ca ×1 at 0.2253 0.7280 0.7338; neighbours 8 O at 2.35–2.76 Å
Pr ×1 at 0.9335 0.2785 0.0027; neighbours 8 O at 2.29–3.19 Å
Pr ×1 at 0.3390 0.4959 0.2671; neighbours 8 O at 2.30–3.07 Å
Mn ×1 at 0.5709 0.0047 0.8921; neighbours 4 O at 1.84–1.94 Å
Mn ×1 at 0.6701 0.8406 0.4871; neighbours 5 O at 1.89–2.07 Å, 1 Mn at 2.78 Å
Mn ×1 at 0.9031 0.3197 0.4818; neighbours 6 O at 1.88–1.96 Å, 1 Mn at 2.78 Å
O ×1 at 0.2948 0.8871 0.0130; neighbours 1 Mn at 1.88 Å, 2 Pr at 2.29 Å, 1 Ca at 2.56 Å
O ×1 at 0.5505 0.5724 0.4972; neighbours 2 Mn at 1.88 Å, 1 Pr at 2.32 Å, 1 Ca at 2.41 Å
O ×1 at 0.7100 0.7199 0.7989; neighbours 2 Mn at 1.84–2.07 Å, 1 Pr at 2.33 Å, 2 Ca at 2.66–2.76 Å
O ×1 at 0.8991 0.5342 0.2065; neighbours 1 Mn at 1.91 Å, 3 Pr at 2.34–3.07 Å
O ×1 at 0.0273 0.5517 0.5403; neighbours 2 Mn at 1.90–1.93 Å, 2 Pr at 2.43–3.19 Å, 1 Ca at 2.49 Å
O ×1 at 0.4159 0.3082 0.9843; neighbours 1 Mn at 1.93 Å, 1 Ca at 2.35 Å, 3 Pr at 2.51–2.72 Å
O ×1 at 0.2912 0.0884 0.4836; neighbours 2 Mn at 1.95 Å, 1 Ca at 2.36 Å, 1 Pr at 2.44 Å
O ×1 at 0.7882 0.1234 0.3599; neighbours 2 Mn at 1.91–1.95 Å, 2 Pr at 2.45–2.52 Å
O ×1 at 0.8561 0.1155 0.7536; neighbours 2 Mn at 1.93 Å, 1 Ca at 2.35 Å, 1 Pr at 2.41 Å
Volume 188.3 Å³ per formula unit, formation energy -2.706 eV/atom

---

### CeAsS
Space group Pnma (No. 62), 12 atoms in the conventional cell
Cell: a = 17.344 Å, b = 3.909 Å, c = 3.983 Å
Ce ×4 at 0.6458 0.7500 0.2710; neighbours 5 S at 2.87–2.92 Å, 4 As at 3.14–3.25 Å
As ×4 at 0.9980 0.2500 0.2941; neighbours 2 As at 2.55 Å, 4 Ce at 3.14–3.25 Å
S ×4 at 0.8143 0.7500 0.2684; neighbours 5 Ce at 2.87–2.92 Å
Volume 67.5 Å³ per formula unit, formation energy -1.871 eV/atom

---

### CeAl2Ge2
Space group P-3m1 (No. 164), 5 atoms in the conventional cell
Cell: a = 4.254 Å, c = 6.915 Å
Ce ×1 at 0.0000 0.0000 0.0000; neighbours 6 Ge at 3.07 Å, 6 Al at 3.50 Å, 6 Ce at 4.25 Å
Al ×2 at 0.6667 0.3333 0.3600; neighbours 4 Ge at 2.54–2.58 Å, 3 Ce at 3.50 Å
Ge ×2 at 0.6667 0.3333 0.7325; neighbours 4 Al at 2.54–2.58 Å, 3 Ce at 3.07 Å
Volume 108.4 Å³ per formula unit, formation energy -0.525 eV/atom
Same arrangement of atoms: EuZn2Sb2, PrAl2Si2, TbAl2Si2

---

### Na4Fe10O15
Space group P-1 (No. 2), 29 atoms in the conventional cell
Cell: a = 5.242 Å, b = 7.948 Å, c = 8.409 Å, α = 70.01 °, β = 89.97 °, γ = 71.10 °
Na ×2 at 0.8123 0.3835 0.5040; neighbours 6 O at 2.33–2.46 Å
Na ×2 at 0.6027 0.8080 0.5003; neighbours 6 O at 2.33–2.43 Å
Fe ×2 at 0.5124 0.2744 0.8266; neighbours 6 O at 1.92–2.33 Å
Fe ×2 at 0.3343 0.6719 0.8278; neighbours 6 O at 1.94–2.22 Å
Fe ×2 at 0.1332 0.0623 0.8337; neighbours 6 O at 2.02–2.24 Å
Fe ×2 at 0.9341 0.4627 0.8381; neighbours 6 O at 1.99–2.27 Å
Fe ×2 at 0.7411 0.8695 0.8313; neighbours 6 O at 1.94–2.21 Å
O ×2 at 0.6058 0.0899 0.2878; neighbours 3 Fe at 1.94–2.04 Å, 2 Na at 2.33 Å
O ×2 at 0.0226 0.2865 0.2823; neighbours 3 Fe at 1.95–1.99 Å, 2 Na at 2.39–2.42 Å
O ×2 at 0.8203 0.6806 0.3024; neighbours 3 Fe at 1.92–2.08 Å, 3 Na at 2.33–2.40 Å
O ×2 at 0.2378 0.8794 0.2830; neighbours 3 Fe at 1.94–2.02 Å, 2 Na at 2.33–2.43 Å
O ×2 at 0.4397 0.4796 0.2962; neighbours 3 Fe at 1.97–2.10 Å, 3 Na at 2.36–2.46 Å
O ×2 at 0.0957 0.7913 0.9985; neighbours 6 Fe at 2.07–2.33 Å
O ×1 at 0.5000 0.0000 0.0000; neighbours 6 Fe at 2.19 Å
O ×2 at 0.3271 0.3907 0.9991; neighbours 6 Fe at 2.06–2.27 Å
Volume 309.1 Å³ per formula unit, formation energy -1.671 eV/atom

---

### Li9Mn7O16
Space group P1 (No. 1), 32 atoms in the conventional cell
Cell: a = 5.207 Å, b = 5.947 Å, c = 9.909 Å, α = 86.30 °, β = 77.79 °, γ = 68.83 °
Li ×1 at 0.5019 0.8772 0.6283; neighbours 6 O at 2.06–2.20 Å
Li ×1 at 0.5028 0.6276 0.3756; neighbours 6 O at 2.02–2.21 Å
Li ×1 at 0.4806 0.3628 0.1123; neighbours 5 O at 2.00–2.22 Å
Li ×1 at 0.4951 0.1347 0.8766; neighbours 6 O at 2.04–2.18 Å
Li ×1 at 0.5004 0.3788 0.6296; neighbours 6 O at 1.97–2.22 Å
Li ×1 at 0.5105 0.1363 0.3814; neighbours 5 O at 2.04–2.12 Å
Li ×1 at 0.5092 0.8602 0.1163; neighbours 6 O at 2.03–2.18 Å
Li ×1 at 0.4815 0.6029 0.8729; neighbours 5 O at 1.98–2.13 Å
Li ×1 at 0.9989 0.5027 0.9979; neighbours 6 O at 1.99–2.24 Å
Mn ×1 at 0.0050 0.7516 0.7544; neighbours 6 O at 1.87–2.25 Å
Mn ×1 at 0.0008 0.0019 0.0000; neighbours 6 O at 1.89–1.96 Å, 2 Mn at 2.79–2.81 Å
Mn ×1 at 0.0003 0.4994 0.5005; neighbours 6 O at 1.91–2.23 Å, 2 Mn at 2.82 Å
Mn ×1 at 0.9950 0.2479 0.2457; neighbours 6 O at 1.88–2.25 Å
Mn ×1 at 0.0075 0.2603 0.7552; neighbours 6 O at 1.92–2.30 Å, 2 Mn at 2.79–2.82 Å
Mn ×1 at 0.9972 0.9979 0.5013; neighbours 6 O at 1.89–2.23 Å
Mn ×1 at 0.9971 0.7418 0.2466; neighbours 6 O at 1.88–2.01 Å, 2 Mn at 2.81 Å
O ×1 at 0.7703 0.0476 0.6813; neighbours 3 Mn at 1.89–2.30 Å, 3 Li at 2.07–2.16 Å
O ×1 at 0.7657 0.7931 0.4290; neighbours 3 Mn at 1.92–2.23 Å, 3 Li at 2.08–2.13 Å
O ×1 at 0.7909 0.5702 0.1967; neighbours 2 Mn at 1.88–1.91 Å, 3 Li at 2.02–2.06 Å
O ×1 at 0.7686 0.2987 0.9358; neighbours 2 Mn at 1.90–1.93 Å, 4 Li at 2.00–2.18 Å
O ×1 at 0.7682 0.5495 0.6830; neighbours 3 Mn at 1.92–2.24 Å, 3 Li at 2.06–2.16 Å
O ×1 at 0.7678 0.2941 0.4305; neighbours 3 Mn at 1.92–2.23 Å, 3 Li at 2.04–2.13 Å
O ×1 at 0.7627 0.0395 0.1805; neighbours 3 Mn at 1.92–2.22 Å, 3 Li at 2.12–2.18 Å
O ×1 at 0.7935 0.8389 0.9376; neighbours 2 Mn at 1.90 Å, 3 Li at 2.02–2.04 Å
O ×1 at 0.2332 0.7056 0.5670; neighbours 3 Mn at 1.90–2.22 Å, 3 Li at 2.07–2.20 Å
O ×1 at 0.2353 0.4520 0.3150; neighbours 3 Mn at 1.91–2.25 Å, 3 Li at 2.08–2.21 Å
O ×1 at 0.2125 0.1713 0.0666; neighbours 2 Mn at 1.88–1.96 Å, 4 Li at 2.04–2.22 Å
O ×1 at 0.2391 0.9610 0.8237; neighbours 3 Mn at 1.89–2.25 Å, 3 Li at 2.09–2.13 Å
O ×1 at 0.2328 0.2033 0.5664; neighbours 3 Mn at 1.91–2.22 Å, 3 Li at 2.04–2.22 Å
O ×1 at 0.2024 0.9285 0.3111; neighbours 3 Mn at 1.95–2.01 Å, 2 Li at 2.08–2.18 Å
O ×1 at 0.2330 0.7052 0.0709; neighbours 2 Mn at 1.88–1.93 Å, 4 Li at 2.05–2.24 Å
O ×1 at 0.2403 0.4573 0.8100; neighbours 2 Mn at 1.87–2.13 Å, 4 Li at 1.97–2.06 Å
Volume 279.6 Å³ per formula unit, formation energy -2.181 eV/atom

## Crystal structures (±1.2 kcal/mol per atom)

### Ir2Ga9
Space group Pc (No. 7), 22 atoms in the conventional cell
Cell: a = 6.385 Å, b = 6.364 Å, c = 8.810 Å, β = 93.92 °
Ga ×2 at 0.0098 0.2478 0.5080
Ga ×2 at 0.2117 0.1525 0.0415
Ga ×2 at 0.6037 0.2634 0.2310
Ga ×2 at 0.4008 0.2363 0.7697
Ga ×2 at 0.6116 0.0526 0.5030
Ga ×2 at 0.3969 0.4479 0.4974
Ga ×2 at 0.8992 0.9698 0.2754
Ga ×2 at 0.1021 0.5341 0.7307
Ga ×2 at 0.7973 0.6477 0.4596
Ir ×2 at 0.2637 0.1240 0.3329
Ir ×2 at 0.7405 0.3756 0.6691
Volume 178.6 Å³ per formula unit, formation energy -92 kcal/mol

### CdEr2S4
Space group Fd-3m (No. 227), 56 atoms in the conventional cell, origin choice 2
Cell: a = 11.123 Å
Er ×16 at 0.2500 0.7500 0.0000
Cd ×8 at 0.3750 0.3750 0.8750
S ×32 at 0.9927 0.7573 0.4927
Volume 172.0 Å³ per formula unit, formation energy -314 kcal/mol
Same arrangement of atoms: CaV2S4, CdSc2Se4, MnIn2O4, MgCr2O4

### Tl4Ta2S11
Space group P-1 (No. 2), 34 atoms in the conventional cell
Cell: a = 7.725 Å, b = 8.809 Å, c = 13.181 Å, α = 72.90 °, β = 88.58 °, γ = 85.80 °
Ta ×2 at 0.6631 0.8887 0.8110
Ta ×2 at 0.8832 0.6313 0.6976
Tl ×2 at 0.7507 0.5891 0.4171
Tl ×2 at 0.4959 0.7223 0.1165
Tl ×2 at 0.7802 0.0292 0.4314
Tl ×2 at 0.9376 0.2372 0.0245
S ×2 at 0.9817 0.2981 0.4653
S ×2 at 0.6082 0.8001 0.6325
S ×2 at 0.9604 0.3456 0.7578
S ×2 at 0.8821 0.5140 0.1849
S ×2 at 0.6047 0.5572 0.6538
S ×2 at 0.6292 0.1404 0.6698
S ×2 at 0.2718 0.0409 0.0421
S ×2 at 0.4717 0.6758 0.8845
S ×2 at 0.2678 0.4032 0.1090
S ×2 at 0.0348 0.1296 0.2543
S ×2 at 0.4008 0.0651 0.7529
Volume 427.5 Å³ per formula unit, formation energy -237 kcal/mol